# Relaxed crystal structures (calculated, ±0.03 eV/atom)

Na3Ni2C2P2O14
Space group P2_1 (No. 4), 46 atoms in the conventional cell
Cell: a = 8.866 Å, b = 6.260 Å, c = 9.985 Å, β = 90.71 °
Na ×2; neighbours 7 O at 2.23–2.98 Å
Na ×2; neighbours 7 O at 2.26–2.85 Å
Na ×2; neighbours 7 O at 2.26–2.80 Å
Ni ×2; neighbours 6 O at 1.88–1.95 Å
Ni ×2; neighbours 6 O at 1.88–1.96 Å
P ×2; neighbours 4 O at 1.52–1.54 Å
P ×2; neighbours 4 O at 1.52–1.56 Å
C ×2; neighbours 3 O at 1.21–1.32 Å
C ×2; neighbours 3 O at 1.23–1.31 Å
O ×2; neighbours 1 C at 1.21 Å, 1 Na at 2.23 Å
O ×2; neighbours 1 C at 1.23 Å, 2 Na at 2.26 Å
O ×2; neighbours 1 C at 1.32 Å, 1 Ni at 1.90 Å, 2 Na at 2.42 Å
O ×2; neighbours 1 C at 1.30 Å, 1 Ni at 1.88 Å, 1 Na at 2.55 Å
O ×2; neighbours 1 C at 1.31 Å, 1 Ni at 1.88 Å, 1 Na at 2.41 Å
O ×2; neighbours 1 C at 1.31 Å, 1 Ni at 1.95 Å, 2 Na at 2.26 Å
O ×2; neighbours 1 P at 1.54 Å, 1 Ni at 1.94 Å, 1 Na at 2.33 Å
O ×2; neighbours 1 P at 1.54 Å, 1 Ni at 1.95 Å, 2 Na at 2.32–2.98 Å
O ×2; neighbours 1 P at 1.52 Å, 1 Ni at 1.93 Å, 1 Na at 2.85 Å
O ×2; neighbours 1 P at 1.53 Å, 1 Ni at 1.96 Å, 2 Na at 2.36–2.80 Å
O ×2; neighbours 1 P at 1.52 Å, 1 Ni at 1.89 Å, 1 Na at 2.43 Å
O ×2; neighbours 1 P at 1.53 Å, 1 Ni at 1.95 Å, 2 Na at 2.33–2.36 Å
O ×2; neighbours 1 P at 1.54 Å, 1 Ni at 1.89 Å, 1 Na at 2.42 Å
O ×2; neighbours 1 P at 1.56 Å, 1 Ni at 1.93 Å, 2 Na at 2.56–2.58 Å
Volume 277.1 Å³ per formula unit, formation energy -1.817 eV/atom

Li2Ni3MnO8
Space group P1 (No. 1), 56 atoms in the conventional cell
Cell: a = 7.957 Å, b = 8.057 Å, c = 8.125 Å, α = 89.86 °, β = 89.99 °, γ = 89.79 °
Li ×1; neighbours 4 O at 1.88–1.95 Å
Li ×1; neighbours 4 O at 1.90–1.96 Å
Li ×1; neighbours 4 O at 1.89–1.96 Å
Li ×1; neighbours 4 O at 1.90–1.97 Å
Li ×1; neighbours 4 O at 1.90–1.97 Å
Li ×1; neighbours 4 O at 1.90–1.95 Å
Li ×1; neighbours 4 O at 1.90–1.94 Å
Li ×1; neighbours 4 O at 1.89–1.94 Å
Mn ×1; neighbours 6 O at 1.88–1.92 Å
Mn ×1; neighbours 6 O at 1.86–1.92 Å
Mn ×1; neighbours 6 O at 1.85–1.93 Å
Mn ×1; neighbours 6 O at 1.85–1.92 Å
Ni ×1; neighbours 6 O at 1.85–1.90 Å
Ni ×1; neighbours 6 O at 1.88–2.07 Å
Ni ×1; neighbours 6 O at 1.87–2.07 Å
Ni ×1; neighbours 6 O at 1.86–2.06 Å
Ni ×1; neighbours 6 O at 1.87–2.07 Å
Ni ×1; neighbours 6 O at 1.86–1.90 Å
Ni ×1; neighbours 6 O at 1.86–1.88 Å
Ni ×1; neighbours 6 O at 1.88–2.07 Å
Ni ×1; neighbours 6 O at 1.88–2.07 Å
Ni ×1; neighbours 6 O at 1.87–2.08 Å
Ni ×1; neighbours 6 O at 1.87–1.90 Å
Ni ×1; neighbours 6 O at 1.85–1.89 Å
O ×1; neighbours 2 Ni at 1.88 Å, 1 Mn at 1.92 Å, 1 Li at 1.93 Å
O ×1; neighbours 2 Ni at 1.90 Å, 1 Mn at 1.91 Å, 1 Li at 1.94 Å
O ×1; neighbours 3 Ni at 1.86–2.05 Å, 1 Li at 1.89 Å
O ×1; neighbours 2 Ni at 1.85–2.07 Å, 1 Li at 1.88 Å, 1 Mn at 1.89 Å
O ×1; neighbours 2 Ni at 1.88–1.92 Å, 1 Mn at 1.90 Å, 1 Li at 1.96 Å
O ×1; neighbours 3 Ni at 1.85–2.04 Å, 1 Li at 1.92 Å
O ×1; neighbours 2 Ni at 1.89–1.92 Å, 1 Mn at 1.90 Å, 1 Li at 1.94 Å
O ×1; neighbours 1 Mn at 1.89 Å, 2 Ni at 1.89 Å, 1 Li at 1.93 Å
O ×1; neighbours 2 Ni at 1.88–1.93 Å, 1 Mn at 1.91 Å, 1 Li at 1.93 Å
O ×1; neighbours 2 Ni at 1.88–1.90 Å, 1 Mn at 1.91 Å, 1 Li at 1.97 Å
O ×1; neighbours 3 Ni at 1.87–2.05 Å, 1 Li at 1.92 Å
O ×1; neighbours 1 Mn at 1.89 Å, 2 Ni at 1.92–1.94 Å, 1 Li at 1.96 Å
O ×1; neighbours 2 Ni at 1.86–2.07 Å, 1 Mn at 1.88 Å, 1 Li at 1.90 Å
O ×1; neighbours 3 Ni at 1.86–2.06 Å, 1 Li at 1.92 Å
O ×1; neighbours 1 Mn at 1.86 Å, 2 Ni at 1.88–2.07 Å, 1 Li at 1.90 Å
O ×1; neighbours 2 Ni at 1.89 Å, 1 Mn at 1.92 Å, 1 Li at 1.93 Å
O ×1; neighbours 2 Ni at 1.86–2.06 Å, 1 Mn at 1.87 Å, 1 Li at 1.90 Å
O ×1; neighbours 2 Ni at 1.88 Å, 1 Mn at 1.91 Å, 1 Li at 1.91 Å
O ×1; neighbours 3 Ni at 1.88–1.93 Å, 1 Li at 1.94 Å
O ×1; neighbours 2 Ni at 1.88 Å, 1 Mn at 1.92 Å, 1 Li at 1.93 Å
O ×1; neighbours 1 Mn at 1.88 Å, 2 Ni at 1.89–2.06 Å, 1 Li at 1.91 Å
O ×1; neighbours 3 Ni at 1.87–1.91 Å, 1 Li at 1.92 Å
O ×1; neighbours 2 Ni at 1.89–1.95 Å, 1 Mn at 1.93 Å, 1 Li at 1.97 Å
O ×1; neighbours 1 Mn at 1.85 Å, 2 Ni at 1.88–2.07 Å, 1 Li at 1.90 Å
O ×1; neighbours 1 Mn at 1.85 Å, 2 Ni at 1.87–2.07 Å, 1 Li at 1.89 Å
O ×1; neighbours 1 Mn at 1.88 Å, 2 Ni at 1.89–2.07 Å, 1 Li at 1.91 Å
O ×1; neighbours 3 Ni at 1.88–1.90 Å, 1 Li at 1.95 Å
O ×1; neighbours 2 Ni at 1.87–2.08 Å, 1 Mn at 1.89 Å, 1 Li at 1.93 Å
O ×1; neighbours 2 Ni at 1.88–1.89 Å, 1 Li at 1.93 Å, 1 Mn at 1.93 Å
O ×1; neighbours 3 Ni at 1.88–1.92 Å, 1 Li at 1.95 Å
O ×1; neighbours 2 Ni at 1.88 Å, 1 Mn at 1.92 Å, 1 Li at 1.93 Å
O ×1; neighbours 2 Ni at 1.85–2.07 Å, 1 Li at 1.90 Å, 1 Mn at 1.90 Å
Volume 130.2 Å³ per formula unit, formation energy -1.516 eV/atom

Na2Ca3HfS6O24
Space group P3 (No. 143), 108 atoms in the conventional cell
Cell: a = 8.897 Å, c = 23.319 Å
Na ×1; neighbours 6 O at 2.44–2.88 Å
Na ×1; neighbours 6 O at 2.43–2.61 Å
Na ×1; neighbours 6 O at 2.31–2.62 Å
Na ×1; neighbours 6 O at 2.44–2.50 Å
Na ×1; neighbours 6 O at 2.40–2.81 Å
Na ×1; neighbours 6 O at 2.30–2.89 Å
Ca ×1; neighbours 6 O at 2.29–2.31 Å
Ca ×1; neighbours 6 O at 2.24–2.33 Å
Ca ×1; neighbours 6 O at 2.26–2.49 Å
Ca ×1; neighbours 6 O at 2.36 Å
Ca ×1; neighbours 6 O at 2.23–2.32 Å
Ca ×1; neighbours 6 O at 2.26–2.34 Å
Ca ×1; neighbours 6 O at 2.33–2.36 Å
Ca ×1; neighbours 6 O at 2.24–2.35 Å
Ca ×1; neighbours 6 O at 2.27 Å
Hf ×1; neighbours 6 O at 2.03–2.07 Å
Hf ×1; neighbours 6 O at 1.99–2.18 Å
Hf ×1; neighbours 6 O at 2.04–2.08 Å
S ×3; neighbours 4 O at 1.46–1.50 Å
S ×3; neighbours 4 O at 1.43–1.54 Å
S ×3; neighbours 4 O at 1.46–1.48 Å
S ×3; neighbours 4 O at 1.44–1.52 Å
S ×3; neighbours 4 O at 1.43–1.50 Å
S ×3; neighbours 4 O at 1.44–1.52 Å
O ×3; neighbours 1 S at 1.50 Å, 1 Hf at 2.07 Å
O ×3; neighbours 1 S at 1.54 Å, 1 Hf at 1.99 Å
O ×3; neighbours 1 S at 1.43 Å, 1 Ca at 2.31 Å
O ×3; neighbours 1 S at 1.46 Å, 1 Ca at 2.24 Å
O ×3; neighbours 1 S at 1.47 Å, 1 Ca at 2.26 Å
O ×3; neighbours 1 S at 1.44 Å, 1 Ca at 2.36 Å
O ×3; neighbours 1 S at 1.45 Å, 1 Ca at 2.23 Å
O ×3; neighbours 1 S at 1.46 Å, 1 Ca at 2.26 Å
O ×3; neighbours 1 S at 1.50 Å, 1 Hf at 2.08 Å
O ×3; neighbours 1 S at 1.44 Å, 1 Ca at 2.33 Å
O ×3; neighbours 1 S at 1.46 Å, 1 Ca at 2.24 Å
O ×3; neighbours 1 S at 1.43 Å, 1 Ca at 2.27 Å
O ×3; neighbours 1 S at 1.52 Å, 1 Hf at 2.03 Å, 1 Na at 2.88 Å
O ×3; neighbours 1 S at 1.49 Å, 1 Hf at 2.18 Å, 1 Na at 2.61 Å
O ×3; neighbours 1 S at 1.48 Å, 1 Ca at 2.29 Å, 1 Na at 2.44 Å
O ×3; neighbours 1 S at 1.46 Å, 1 Ca at 2.33 Å, 1 Na at 2.43 Å
O ×3; neighbours 1 S at 1.45 Å, 1 Na at 2.31 Å, 1 Ca at 2.49 Å
O ×3; neighbours 1 S at 1.46 Å, 1 Ca at 2.36 Å, 1 Na at 2.50 Å
O ×3; neighbours 1 S at 1.45 Å, 1 Ca at 2.32 Å, 1 Na at 2.62 Å
O ×3; neighbours 1 S at 1.45 Å, 1 Ca at 2.34 Å, 1 Na at 2.44 Å
O ×3; neighbours 1 S at 1.52 Å, 1 Hf at 2.04 Å, 1 Na at 2.81 Å
O ×3; neighbours 1 S at 1.47 Å, 1 Na at 2.30 Å, 1 Ca at 2.36 Å
O ×3; neighbours 1 S at 1.46 Å, 1 Ca at 2.35 Å, 1 Na at 2.40 Å
O ×3; neighbours 1 S at 1.46 Å, 1 Ca at 2.27 Å, 1 Na at 2.89 Å
Volume 532.8 Å³ per formula unit, formation energy -2.293 eV/atom

Al4V13Si2Sb2O28
Space group P-1 (No. 2), 49 atoms in the conventional cell
Cell: a = 5.523 Å, b = 8.669 Å, c = 11.870 Å, α = 87.62 °, β = 77.31 °, γ = 79.71 °
Al ×2; neighbours 4 O at 1.77–1.79 Å
Al ×2; neighbours 4 O at 1.75–1.79 Å
V ×2; neighbours 5 O at 2.08–2.14 Å
V ×2; neighbours 5 O at 2.00–2.19 Å
V ×2; neighbours 5 O at 2.05–2.16 Å
V ×2; neighbours 6 O at 2.00–2.22 Å
V ×2; neighbours 5 O at 2.00–2.18 Å
V ×1; neighbours 6 O at 2.11–2.24 Å
V ×2; neighbours 6 O at 1.95–2.19 Å
Si ×2; neighbours 4 O at 1.60–1.64 Å
Sb ×2; neighbours 4 O at 2.07–2.46 Å
O ×2; neighbours 1 Al at 1.77 Å, 3 V at 2.00–2.16 Å
O ×2; neighbours 2 Al at 1.77 Å, 1 V at 2.08 Å
O ×2; neighbours 1 Si at 1.60 Å, 2 V at 2.00–2.03 Å
O ×2; neighbours 1 Si at 1.63 Å, 3 V at 2.14–2.24 Å
O ×2; neighbours 1 Al at 1.79 Å, 2 V at 2.01–2.04 Å
O ×2; neighbours 3 V at 1.97–2.11 Å, 1 Sb at 2.12 Å
O ×2; neighbours 1 Si at 1.64 Å, 3 V at 2.11–2.18 Å
O ×2; neighbours 1 Al at 1.78 Å, 3 V at 2.07–2.14 Å
O ×2; neighbours 1 Al at 1.79 Å, 2 V at 2.00–2.19 Å, 1 Sb at 2.46 Å
O ×2; neighbours 3 V at 2.03–2.20 Å, 1 Sb at 2.11 Å
O ×2; neighbours 1 Si at 1.64 Å, 3 V at 2.09–2.19 Å
O ×2; neighbours 1 Sb at 2.07 Å, 3 V at 2.09–2.22 Å
O ×2; neighbours 3 V at 1.95–2.05 Å
O ×2; neighbours 2 Al at 1.75–1.77 Å, 1 V at 2.06 Å
Volume 545.5 Å³ per formula unit, formation energy -2.406 eV/atom

K2CuCrF6
Space group Fm-3m (No. 225), 40 atoms in the conventional cell
Cell: a = 8.172 Å
K ×8; neighbours 12 F at 2.89 Å
Cr ×4; neighbours 6 F at 1.90 Å
Cu ×4; neighbours 6 F at 2.18 Å
F ×24; neighbours 1 Cr at 1.90 Å, 1 Cu at 2.18 Å, 4 K at 2.89 Å
Volume 136.4 Å³ per formula unit, formation energy -2.729 eV/atom

Mg6AlCO8
Space group Amm2 (No. 38), 32 atoms in the conventional cell
Cell: a = 9.079 Å, b = 5.798 Å, c = 5.694 Å
Mg ×2; neighbours 4 O at 2.03 Å
Mg ×2; neighbours 6 O at 1.99–2.03 Å
Mg ×8; neighbours 6 O at 2.04–2.47 Å
Al ×2; neighbours 4 O at 1.80–1.99 Å
C ×2; neighbours 2 O at 1.39 Å
O ×4; neighbours 1 Al at 1.99 Å, 4 Mg at 2.05–2.07 Å
O ×4; neighbours 5 Mg at 1.99–2.07 Å
O ×4; neighbours 1 C at 1.39 Å, 1 Al at 1.80 Å, 2 Mg at 2.47 Å
O ×4; neighbours 6 Mg at 2.03–2.27 Å
Volume 149.9 Å³ per formula unit, formation energy -2.526 eV/atom

Cu2WO4
Space group P-1 (No. 2), 28 atoms in the conventional cell
Cell: a = 5.840 Å, b = 7.727 Å, c = 8.869 Å, α = 106.08 °, β = 103.21 °, γ = 107.44 °
Cu ×2; neighbours 3 O at 1.97–2.30 Å
Cu ×2; neighbours 3 O at 1.92–2.11 Å
Cu ×2; neighbours 2 O at 1.84 Å
Cu ×2; neighbours 4 O at 1.94–2.22 Å
W ×2; neighbours 6 O at 1.74–2.10 Å
W ×2; neighbours 6 O at 1.76–2.26 Å
O ×2; neighbours 1 W at 1.76 Å, 1 Cu at 1.92 Å
O ×2; neighbours 3 Cu at 1.86–1.98 Å, 1 W at 1.97 Å
O ×2; neighbours 1 W at 1.74 Å, 1 Cu at 2.10 Å
O ×2; neighbours 1 Cu at 1.84 Å, 2 W at 2.00–2.10 Å
O ×2; neighbours 2 W at 1.90–2.01 Å, 1 Cu at 2.22 Å
O ×2; neighbours 1 W at 1.78 Å, 2 Cu at 1.94–2.11 Å
O ×2; neighbours 3 W at 2.00–2.26 Å
O ×2; neighbours 1 W at 1.84 Å, 3 Cu at 1.95–2.30 Å
Volume 86.3 Å³ per formula unit, formation energy -1.435 eV/atom

Na3ZnInP2SO12
Space group Cc (No. 9), 80 atoms in the conventional cell
Cell: a = 15.321 Å, b = 8.917 Å, c = 8.859 Å, β = 125.20 °
Na ×4; neighbours 8 O at 2.36–2.92 Å
Na ×4; neighbours 7 O at 2.30–2.92 Å
Na ×4; neighbours 6 O at 2.28–2.52 Å
Zn ×4; neighbours 5 O at 2.02–2.10 Å
In ×4; neighbours 6 O at 2.02–2.20 Å
P ×4; neighbours 4 O at 1.53–1.55 Å
P ×4; neighbours 4 O at 1.52–1.57 Å
S ×4; neighbours 4 O at 1.44–1.48 Å
O ×4; neighbours 1 P at 1.53 Å, 1 Zn at 2.10 Å, 2 Na at 2.45–2.92 Å
O ×4; neighbours 1 S at 1.44 Å, 1 Zn at 2.05 Å
O ×4; neighbours 1 P at 1.52 Å, 1 Zn at 2.02 Å, 1 Na at 2.30 Å
O ×4; neighbours 1 P at 1.55 Å, 1 In at 2.08 Å, 2 Na at 2.52–2.92 Å
O ×4; neighbours 1 P at 1.53 Å, 1 In at 2.02 Å, 1 Na at 2.75 Å
O ×4; neighbours 1 S at 1.48 Å, 1 In at 2.18 Å, 1 Na at 2.54 Å
O ×4; neighbours 1 P at 1.53 Å, 1 Zn at 2.09 Å, 2 Na at 2.36–2.38 Å
O ×4; neighbours 1 P at 1.52 Å, 1 Zn at 2.09 Å, 2 Na at 2.28–2.39 Å
O ×4; neighbours 1 S at 1.47 Å, 3 Na at 2.42–2.70 Å
O ×4; neighbours 1 P at 1.54 Å, 1 In at 2.11 Å, 2 Na at 2.49–2.52 Å
O ×4; neighbours 1 S at 1.48 Å, 1 In at 2.20 Å, 2 Na at 2.42–2.45 Å
O ×4; neighbours 1 P at 1.57 Å, 1 In at 2.14 Å, 3 Na at 2.41–2.46 Å
Volume 247.2 Å³ per formula unit, formation energy -2.240 eV/atom